# Reactions of K2S with sulfides of the 3d metals (computed, machine-learned potential, ±0.2 eV)

| element | reaction | energy per formula unit of product (eV) |
| --- | --- | --- |
| Mn | 3 MnS + K2S → K2Mn3S4 | -0.89 |
| Ni | 3 NiS + K2S → K2Ni3S4 | -1.21 |
| Zn | 3 ZnS + K2S → K2Zn3S4 | -0.59 |


# Reactions of K2S with sulfides of the 3d metals (±3 kcal/mol)

element,reaction,reaction energy per formula unit formed (kcal/mol)
Mn,MnS + K2S ⟶ K2MnS2,-16
Co,CoS + K2S ⟶ K2CoS2,-14
Zn,ZnS + K2S ⟶ K2ZnS2,-13


# Reactions of B2S3 with sulfides of the alkali metals (±0.09 eV)

| element | reaction | reaction energy per formula unit formed (eV) |
| --- | --- | --- |
| Na | Na2S + B2S3 → 2 NaBS2 | -0.35 |
| K | K2S + B2S3 → 2 KBS2 | -0.80 |
| Rb | Rb2S + B2S3 → 2 RbBS2 | -0.89 |
| Cs | Cs2S + B2S3 → 2 CsBS2 | -0.73 |


# Relaxed crystal structures (±0.04 eV per atom)

### W3Te2S4
Space group P-6m2 (No. 187), 9 atoms in the conventional cell
Cell: a = 3.261 Å, c = 29.194 Å
Te ×2 at 0.3333 0.6667 0.5654; neighbours 3 W at 2.68 Å, 6 Te at 3.26 Å
W ×2 at 0.3333 0.6667 0.2718; neighbours 6 S at 2.43 Å
W ×1 at 0.6667 0.3333 0.5000; neighbours 6 Te at 2.68 Å, 6 W at 3.26 Å
S ×2 at 0.6667 0.3333 0.2193; neighbours 3 W at 2.43 Å
S ×2 at 0.6667 0.3333 0.6757; neighbours 3 W at 2.43 Å
Volume 268.9 Å³ per formula unit, formation energy -4.87 eV per formula unit

---

### W2TeS3
Space group P3m1 (No. 156), 12 atoms in the conventional cell
Cell: a = 3.233 Å, c = 35.274 Å
Te ×1 at 0.3333 0.6667 0.4118; neighbours 3 W at 2.68 Å, 6 Te at 3.23 Å
Te ×1 at 0.3333 0.6667 0.5208; neighbours 3 W at 2.68 Å, 6 Te at 3.23 Å
W ×1 at 0.0000 0.0000 0.1038; neighbours 6 S at 2.42 Å
W ×1 at 0.0000 0.0000 0.4663; neighbours 6 Te at 2.68 Å, 6 W at 3.23 Å
W ×1 at 0.3333 0.6667 0.2769; neighbours 6 S at 2.42 Å
W ×1 at 0.3333 0.6667 0.6559; neighbours 6 S at 2.42 Å
S ×1 at 0.0000 0.0000 0.3207; neighbours 3 W at 2.42 Å
S ×1 at 0.0000 0.0000 0.6996; neighbours 3 W at 2.42 Å
S ×1 at 0.3333 0.6667 0.0601; neighbours 3 W at 2.42 Å
S ×1 at 0.3333 0.6667 0.1475; neighbours 3 W at 2.42 Å
S ×1 at 0.0000 0.0000 0.2332; neighbours 3 W at 2.42 Å
S ×1 at 0.0000 0.0000 0.6122; neighbours 3 W at 2.42 Å
Volume 159.6 Å³ per formula unit, formation energy -3.74 eV per formula unit

---

### W3Te4S2
Space group P3m1 (No. 156), 9 atoms in the conventional cell
Cell: a = 3.381 Å, c = 30.056 Å
Te ×1 at 0.6667 0.3333 0.4025; neighbours 3 W at 2.70 Å
Te ×1 at 0.0000 0.0000 0.5161; neighbours 3 W at 2.70 Å
Te ×1 at 0.0000 0.0000 0.6398; neighbours 3 W at 2.69 Å
Te ×1 at 0.6667 0.3333 0.2787; neighbours 3 W at 2.70 Å
W ×1 at 0.6667 0.3333 0.1224; neighbours 6 S at 2.46 Å
W ×1 at 0.6667 0.3333 0.5780; neighbours 6 Te at 2.69 Å, 6 W at 3.38 Å
W ×1 at 0.0000 0.0000 0.3406; neighbours 6 Te at 2.70 Å, 6 W at 3.38 Å
S ×1 at 0.0000 0.0000 0.0726; neighbours 3 W at 2.46 Å
S ×1 at 0.0000 0.0000 0.1722; neighbours 3 W at 2.46 Å
Volume 297.5 Å³ per formula unit, formation energy -2.56 eV per formula unit

---

### W3Te4S2
Space group P-6m2 (No. 187), 9 atoms in the conventional cell
Cell: a = 3.383 Å, c = 29.014 Å
Te ×2 at 0.0000 0.0000 0.7104; neighbours 3 W at 2.69 Å
Te ×2 at 0.0000 0.0000 0.1615; neighbours 3 W at 2.70 Å
W ×2 at 0.6667 0.3333 0.7744; neighbours 6 Te at 2.69 Å, 6 W at 3.38 Å
W ×1 at 0.0000 0.0000 0.0000; neighbours 6 S at 2.46 Å
S ×2 at 0.6667 0.3333 0.0515; neighbours 3 W at 2.46 Å
Volume 287.6 Å³ per formula unit, formation energy -2.54 eV per formula unit

---

### Th2S5
Space group Pbcn (No. 60), 28 atoms in the conventional cell
Cell: a = 7.577 Å, b = 10.112 Å, c = 7.650 Å
Th ×8 at 0.7679 0.1458 0.5211; neighbours 10 S at 2.86–3.16 Å
S ×4 at 0.0000 0.2470 0.2500; neighbours 4 Th at 2.89 Å
S ×8 at 0.6391 0.6086 0.8878; neighbours 4 Th at 2.86–2.92 Å
S ×8 at 0.0965 0.6010 0.3505; neighbours 1 S at 2.12 Å, 4 Th at 2.93–3.16 Å
Volume 146.5 Å³ per formula unit, formation energy -14.07 eV per formula unit

---

### Th3S
Space group Cm (No. 8), 8 atoms in the conventional cell
Cell: a = 5.883 Å, b = 11.302 Å, c = 3.676 Å, β = 111.36 °
Th ×2 at 0.8903 0.5000 0.9749; neighbours 3 S at 3.03–3.08 Å
Th ×4 at 0.8302 0.8133 0.6529; neighbours 2 S at 2.87 Å
S ×2 at 0.4496 0.5000 0.2193; neighbours 7 Th at 2.87–3.08 Å
Volume 113.8 Å³ per formula unit, formation energy -3.03 eV per formula unit

---

### Th2S3
Space group Pnma (No. 62), 20 atoms in the conventional cell
Cell: a = 10.823 Å, b = 3.900 Å, c = 10.792 Å
Th ×4 at 0.4802 0.2500 0.3163; neighbours 7 S at 2.83–2.87 Å
Th ×4 at 0.3035 0.2500 0.9881; neighbours 8 S at 2.85–3.45 Å
S ×4 at 0.1241 0.7500 0.0570; neighbours 5 Th at 2.83–2.85 Å
S ×4 at 0.5526 0.2500 0.8765; neighbours 5 Th at 2.87–2.95 Å
S ×4 at 0.2807 0.7500 0.7961; neighbours 5 Th at 2.83–3.45 Å
Volume 113.9 Å³ per formula unit, formation energy -11.18 eV per formula unit

---

### TiS2
Space group I4_1md (No. 109), 24 atoms in the conventional cell
Cell: a = 6.862 Å, c = 9.667 Å
Ti ×8 at 0.2572 0.0000 0.2437; neighbours 6 S at 2.34–2.51 Å
S ×8 at 0.5000 0.7539 0.2536; neighbours 3 Ti at 2.37–2.51 Å
S ×8 at 0.5000 0.2482 0.7522; neighbours 3 Ti at 2.34–2.47 Å
Volume 56.9 Å³ per formula unit, formation energy -4.20 eV per formula unit


# Reactions of K2S with sulfides of the alkali metals (±1.6 kcal/mol)

| element | reaction | energy per formula unit of product (kcal/mol) | change in volume (%) |
| --- | --- | --- | --- |
| Li | Li2S + K2S -> 2 KLiS | -3 | -12.8 |
| Na | Na2S + K2S -> 2 KNaS | -2 | -12.5 |
| Rb | Rb2S + K2S -> 2 RbKS | -1 | -11.2 |


# Reactions of Cr2S3 with sulfides of the 3d metals (±0.16 eV)

| element | reaction | reaction energy per formula unit formed (eV) |
| --- | --- | --- |
| Mn | MnS + Cr2S3 ⟶ MnCr2S4 | −0.27 |
| Fe | FeS + Cr2S3 ⟶ Cr2FeS4 | −0.31 |
| Co | CoS + Cr2S3 ⟶ CoCr2S4 | −0.34 |
| Ni | NiS + Cr2S3 ⟶ NiCr2S4 | 0.01 |
| Cu | CuS + Cr2S3 ⟶ CuCr2S4 | −0.28 |
| Zn | ZnS + Cr2S3 ⟶ ZnCr2S4 | −0.31 |


# Reactions of Li2S with sulfides of the 3d metals (±60 kJ/mol)

element  reaction                    reaction energy per formula unit formed (kJ/mol)
Mn       2 MnS + 7 Li2S → Li14Mn2S9  44
Fe       2 FeS + 7 Li2S → Li14Fe2S9  35
Co       2 CoS + 7 Li2S → Li14Co2S9  40


# LiJS2 in R-3m (No. 166): J = Gd, Dy, Ho, Er and Yb (±3 kJ/mol per atom)

compound	a (Å)	c (Å)	volume per formula unit (Å³)	J–S distance (Å)	energy of formation (kJ/mol)
LiGdS2	3.922	18.343	81.5	2.75	-805
LiDyS2	3.890	18.278	79.8	2.72	-818
LiHoS2	3.873	18.284	79.2	2.71	-821
LiErS2	3.857	18.267	78.4	2.70	-825
LiYbS2	3.823	18.258	77.0	2.68	-756


# Reactions of solids, 0 K

Li2S + 2 CsF ⟶ 2 LiF + Cs2S
Formation energies (eV): Li2S -4.634; CsF -5.755; LiF -6.424; Cs2S -3.743.
ΔE = 2×(-6.424) + 1×(-3.743) − 1×(-4.634) − 2×(-5.755) ≈ -0.45 ± 0.16 eV

4 YF3 + 3 ZrBr4 ⟶ 4 YBr3 + 3 ZrF4
Formation energies (eV): YF3 -17.974; ZrBr4 -7.223; YBr3 -8.644; ZrF4 -19.887.
ΔE = 4×(-8.644) + 3×(-19.887) − 4×(-17.974) − 3×(-7.223) ≈ -0.67 ± 0.2 eV

4 GdN + 3 HfTe2 ⟶ 2 Gd2Te3 + Hf3N4
Formation energies (eV): GdN -3.4964; HfTe2 -2.9707; Gd2Te3 -8.1940; Hf3N4 -12.3438.
ΔE = 2×(-8.1940) + 1×(-12.3438) − 4×(-3.4964) − 3×(-2.9707) ≈ -5.83 ± 0.6 eV

Ca3N2 + 3 ZnF2 ⟶ 3 CaF2 + Zn3N2
Formation energies (eV): Ca3N2 -4.22; ZnF2 -8.01; CaF2 -12.78; Zn3N2 -0.24.
ΔE = 3×(-12.78) + 1×(-0.24) − 1×(-4.22) − 3×(-8.01) = -10.33 ± 0.5 eV

3 CaO + Nd2Te3 ⟶ 3 CaTe + Nd2O3
Formation energies (eV): CaO -6.584; Nd2Te3 -8.615; CaTe -3.788; Nd2O3 -18.724.
ΔE = 3×(-3.788) + 1×(-18.724) − 3×(-6.584) − 1×(-8.615) ≈ -1.72 ± 0.3 eV

YCl3 + NdN ⟶ YN + NdCl3
Formation energies (eV): YCl3 -10.550; NdN -3.159; YN -3.855; NdCl3 -10.754.
ΔE = 1×(-3.855) + 1×(-10.754) − 1×(-10.550) − 1×(-3.159) ≈ -0.90 ± 0.2 eV

4 RbI + ZrBr4 ⟶ 4 RbBr + ZrI4
Formation energies (eV): RbI -3.456; ZrBr4 -7.223; RbBr -4.027; ZrI4 -5.165.
ΔE = 4×(-4.027) + 1×(-5.165) − 4×(-3.456) − 1×(-7.223) ≈ -0.23 ± 0.09 eV

4 CsCl + HfO2 ⟶ 2 Cs2O + HfCl4
Formation energies (eV): CsCl -4.601; HfO2 -11.631; Cs2O -3.516; HfCl4 -10.397.
ΔE = 2×(-3.516) + 1×(-10.397) − 4×(-4.601) − 1×(-11.631) ≈ 12.61 ± 0.18 eV

2 LiBr + Ag2O ⟶ Li2O + 2 AgBr
Formation energies (eV): LiBr -3.57; Ag2O -0.36; Li2O -6.23; AgBr -0.97.
ΔE = 1×(-6.23) + 2×(-0.97) − 2×(-3.57) − 1×(-0.36) = -0.67 ± 0.12 eV

2 RbF + BaCl2 ⟶ 2 RbCl + BaF2
Formation energies (eV): RbF -5.7789; BaCl2 -8.9658; RbCl -4.5193; BaF2 -12.5812.
ΔE = 2×(-4.5193) + 1×(-12.5812) − 2×(-5.7789) − 1×(-8.9658) ≈ -1.10 ± 0.05 eV


3 Li2S + 2 LuI3 → 6 LiI + Lu2S3   -3.15 ± 0.4 eV
3 Na2O + 2 AlI3 → 6 NaI + Al2O3   -16.34 ± 0.3 eV
ZnCl2 + CdO → ZnO + CdCl2   -0.72 ± 0.08 eV
4 LuF3 + 3 ZrTe2 → 2 Lu2Te3 + 3 ZrF4   3.58 ± 0.8 eV